## Relaxed crystal structure (calculated, from a machine-learned potential, ±0.03 eV per atom)

### Li11V6O5F19
Space group P1 (No. 1), 41 atoms in the conventional cell
Cell: a = 4.899 Å, b = 5.477 Å, c = 15.822 Å, α = 80.94 °, β = 88.75 °, γ = 88.17 °
Li ×1; neighbours 3 F at 1.82–2.01 Å, 1 O at 1.95 Å
Li ×1; neighbours 3 F at 1.83–1.95 Å, 1 O at 1.94 Å
Li ×1; neighbours 5 F at 1.87–2.04 Å
Li ×1; neighbours 3 F at 1.83–2.00 Å, 1 O at 1.97 Å
Li ×1; neighbours 3 F at 1.83–1.93 Å, 1 O at 1.94 Å
Li ×1; neighbours 3 F at 1.82–1.99 Å, 1 O at 1.93 Å
Li ×1; neighbours 3 F at 1.81–2.00 Å, 1 O at 1.95 Å
Li ×1; neighbours 3 F at 1.81–1.89 Å, 1 O at 1.95 Å
Li ×1; neighbours 3 F at 1.81–1.96 Å, 1 O at 1.91 Å
Li ×1; neighbours 3 F at 1.80–1.97 Å, 1 O at 1.95 Å
Li ×1; neighbours 3 F at 1.82–1.97 Å, 1 O at 1.92 Å
V ×1; neighbours 1 O at 1.89 Å, 5 F at 1.91–2.04 Å
V ×1; neighbours 2 O at 1.91 Å, 4 F at 1.96–2.05 Å
V ×1; neighbours 1 O at 1.87 Å, 5 F at 1.88–2.08 Å
V ×1; neighbours 2 O at 1.90–1.93 Å, 4 F at 1.96–2.05 Å
V ×1; neighbours 2 O at 1.92–1.95 Å, 4 F at 1.93–2.08 Å
V ×1; neighbours 2 O at 1.91 Å, 4 F at 1.95–2.05 Å
O ×1; neighbours 2 V at 1.91 Å, 2 Li at 1.95–1.97 Å
O ×1; neighbours 2 V at 1.87–1.89 Å, 2 Li at 1.95 Å
O ×1; neighbours 2 V at 1.92 Å, 2 Li at 1.94 Å
O ×1; neighbours 2 V at 1.90–1.95 Å, 2 Li at 1.91–1.94 Å
O ×1; neighbours 2 Li at 1.92 Å, 2 V at 1.92 Å
F ×1; neighbours 2 Li at 2.00 Å, 2 V at 2.03 Å
F ×1; neighbours 1 Li at 1.95 Å, 2 V at 2.01 Å
F ×1; neighbours 2 V at 2.04–2.08 Å, 1 Li at 2.04 Å
F ×1; neighbours 2 Li at 1.82 Å, 1 V at 1.98 Å
F ×1; neighbours 2 Li at 1.86–2.02 Å, 1 V at 1.91 Å
F ×1; neighbours 2 Li at 1.83–1.87 Å, 1 V at 1.96 Å
F ×1; neighbours 2 Li at 1.83 Å, 1 V at 1.99 Å
F ×1; neighbours 2 Li at 1.82–1.86 Å, 1 V at 1.98 Å
F ×1; neighbours 3 Li at 1.83–1.89 Å, 1 V at 2.01 Å
F ×1; neighbours 2 Li at 1.97–1.99 Å, 2 V at 2.05 Å
F ×1; neighbours 2 V at 1.94 Å
F ×1; neighbours 2 Li at 1.81 Å, 1 V at 1.98 Å
F ×1; neighbours 2 Li at 1.82–1.85 Å, 1 V at 1.95 Å
F ×1; neighbours 2 Li at 1.80 Å, 1 V at 1.96 Å
F ×1; neighbours 2 Li at 1.81–1.91 Å, 1 V at 1.88 Å
F ×1; neighbours 2 Li at 1.84–2.03 Å, 1 V at 1.93 Å
F ×1; neighbours 2 Li at 1.81–1.86 Å, 1 V at 1.95 Å
F ×1; neighbours 2 Li at 1.97–2.00 Å, 2 V at 2.05 Å
F ×1; neighbours 2 Li at 1.93–1.96 Å, 2 V at 2.05–2.08 Å
Volume 419.0 Å³ per formula unit, formation energy -122.64 eV per formula unit